Crystal structures (calculated, machine-learned potential, ±0.05 eV per atom)

### SmNbO2
Space group I-4m2 (No. 119), 32 atoms in the conventional cell
Cell: a = 6.149 Å, c = 11.976 Å
Sm ×8 at 0.5000 0.7434 0.1291; neighbours 6 O at 2.34–2.50 Å
Nb ×8 at 0.0000 0.2762 0.1556; neighbours 4 O at 2.18 Å, 1 Nb at 2.75 Å
O ×8 at 0.2209 0.0000 0.1627; neighbours 2 Nb at 2.18 Å, 3 Sm at 2.37–2.50 Å
O ×8 at 0.0000 0.7131 0.4350; neighbours 2 Nb at 2.19 Å, 3 Sm at 2.34–2.44 Å
Volume 56.6 Å³ per formula unit, formation energy -9.72 eV per formula unit

---

### SmP3O9
Space group C222_1 (No. 20), 52 atoms in the conventional cell
Cell: a = 8.461 Å, b = 11.058 Å, c = 7.213 Å
Sm ×4 at 0.6241 0.0000 0.0000; neighbours 8 O at 2.34–2.65 Å
P ×8 at 0.5111 0.6753 0.4548; neighbours 4 O at 1.47–1.60 Å
P ×4 at 0.2491 0.0000 0.0000; neighbours 4 O at 1.50–1.57 Å
O ×8 at 0.3479 0.0212 0.1694; neighbours 1 P at 1.50 Å, 2 Sm at 2.41–2.65 Å
O ×4 at 0.5000 0.6233 0.2500; neighbours 2 P at 1.59 Å
O ×8 at 0.5189 0.8065 0.0400; neighbours 1 P at 1.47 Å, 1 Sm at 2.34 Å
O ×8 at 0.8621 0.8906 0.4534; neighbours 2 P at 1.57–1.60 Å
O ×8 at 0.8427 0.8728 0.0390; neighbours 1 P at 1.48 Å, 1 Sm at 2.34 Å
Volume 168.7 Å³ per formula unit, formation energy -36.85 eV per formula unit

---

### Ba2CoP2O8
Space group P2_1/c (No. 14), 52 atoms in the conventional cell
Cell: a = 5.274 Å, b = 8.842 Å, c = 16.868 Å, β = 107.42 °
Ba ×4 at 0.8139 0.7024 0.5194; neighbours 10 O at 2.62–3.58 Å
Ba ×4 at 0.9714 0.1565 0.2302; neighbours 10 O at 2.67–3.61 Å
Co ×4 at 0.4082 0.5125 0.1355; neighbours 6 O at 2.05–2.33 Å
P ×4 at 0.5784 0.3892 0.3347; neighbours 4 O at 1.54 Å
P ×4 at 0.8140 0.4099 0.0776; neighbours 4 O at 1.51–1.55 Å
O ×4 at 0.6087 0.4756 0.2585; neighbours 1 P at 1.54 Å, 1 Co at 2.05 Å, 3 Ba at 2.69–3.52 Å
O ×4 at 0.2846 0.3865 0.3327; neighbours 1 P at 1.54 Å, 3 Ba at 2.79–2.85 Å
O ×4 at 0.6858 0.2271 0.3315; neighbours 1 P at 1.55 Å, 1 Co at 2.08 Å, 2 Ba at 2.67–3.12 Å
O ×4 at 0.7495 0.4675 0.4143; neighbours 1 P at 1.54 Å, 3 Ba at 2.69–3.61 Å
O ×4 at 0.1018 0.3602 0.1242; neighbours 1 P at 1.55 Å, 1 Co at 2.07 Å, 2 Ba at 2.77–2.94 Å
O ×4 at 0.7745 0.0927 0.4849; neighbours 1 P at 1.51 Å, 1 Co at 2.09 Å, 3 Ba at 2.85–3.58 Å
O ×4 at 0.6197 0.1982 0.6014; neighbours 1 P at 1.54 Å, 1 Co at 2.33 Å, 2 Ba at 2.71 Å
O ×4 at 0.7651 0.5663 0.1109; neighbours 1 P at 1.54 Å, 1 Co at 2.10 Å, 2 Ba at 2.62–2.74 Å
Volume 187.7 Å³ per formula unit, formation energy -37.37 eV per formula unit

---

### Li2Mn3B3O9
Space group P1 (No. 1), 34 atoms in the conventional cell
Cell: a = 5.085 Å, b = 7.795 Å, c = 9.471 Å, α = 74.84 °, β = 76.40 °, γ = 87.76 °
Li ×1 at 0.0954 0.3107 0.6492; neighbours 4 O at 1.88–1.98 Å
Li ×1 at 0.4337 0.6385 0.9864; neighbours 4 O at 1.90–1.97 Å
Li ×1 at 0.9078 0.6611 0.3647; neighbours 4 O at 1.90–2.02 Å
Li ×1 at 0.7595 0.9886 0.3105; neighbours 4 O at 1.89–1.99 Å
Mn ×1 at 0.6629 0.0809 0.8414; neighbours 5 O at 2.02–2.36 Å
Mn ×1 at 0.6589 0.2467 0.4929; neighbours 5 O at 1.92–2.02 Å
Mn ×1 at 0.9777 0.5786 0.8297; neighbours 5 O at 1.89–2.04 Å
Mn ×1 at 0.0177 0.4106 0.1648; neighbours 5 O at 2.04–2.24 Å
Mn ×1 at 0.3380 0.7584 0.5163; neighbours 5 O at 2.06–2.20 Å
Mn ×1 at 0.3183 0.9164 0.1629; neighbours 5 O at 2.08–2.29 Å
B ×1 at 0.1259 0.2091 0.9314; neighbours 3 O at 1.34–1.41 Å
B ×1 at 0.2143 0.1401 0.3906; neighbours 3 O at 1.36–1.40 Å
B ×1 at 0.5412 0.4712 0.7207; neighbours 3 O at 1.36–1.39 Å
B ×1 at 0.4497 0.5258 0.2900; neighbours 3 O at 1.34–1.44 Å
B ×1 at 0.8005 0.8706 0.6064; neighbours 3 O at 1.36–1.39 Å
B ×1 at 0.8689 0.7935 0.0576; neighbours 3 O at 1.37 Å
O ×1 at 0.9865 0.3567 0.9701; neighbours 1 B at 1.41 Å, 2 Mn at 1.89–2.04 Å
O ×1 at 0.3407 0.1520 0.9943; neighbours 1 B at 1.37 Å, 2 Mn at 2.08 Å
O ×1 at 0.0526 0.1345 0.8333; neighbours 1 B at 1.34 Å, 1 Li at 1.89 Å, 1 Mn at 2.02 Å
O ×1 at 0.9665 0.1725 0.3482; neighbours 1 B at 1.40 Å, 1 Li at 1.96 Å, 2 Mn at 2.00–2.16 Å
O ×1 at 0.3745 0.0116 0.3425; neighbours 1 B at 1.37 Å, 1 Li at 1.92 Å, 2 Mn at 2.11–2.20 Å
O ×1 at 0.7096 0.3554 0.6566; neighbours 1 B at 1.38 Å, 1 Li at 1.97 Å, 2 Mn at 2.02–2.36 Å
O ×1 at 0.2803 0.2295 0.4837; neighbours 1 B at 1.36 Å, 1 Li at 1.88 Å, 1 Mn at 1.96 Å
O ×1 at 0.6079 0.5535 0.8180; neighbours 1 B at 1.36 Å, 1 Li at 1.90 Å, 1 Mn at 1.93 Å
O ×1 at 0.2905 0.5051 0.6848; neighbours 1 B at 1.39 Å, 1 Li at 1.98 Å, 2 Mn at 2.01–2.17 Å
O ×1 at 0.6903 0.4711 0.3432; neighbours 1 B at 1.44 Å, 2 Mn at 1.93–2.21 Å, 1 Li at 1.96 Å
O ×1 at 0.4001 0.4642 0.1787; neighbours 1 B at 1.34 Å, 1 Li at 1.94 Å, 1 Mn at 2.05 Å
O ×1 at 0.7465 0.7988 0.4996; neighbours 1 B at 1.36 Å, 2 Li at 1.90–1.99 Å, 1 Mn at 2.08 Å
O ×1 at 0.2959 0.6536 0.3447; neighbours 1 B at 1.38 Å, 1 Li at 1.94 Å, 2 Mn at 2.06–2.29 Å
O ×1 at 0.6733 0.0228 0.6352; neighbours 1 B at 1.39 Å, 2 Mn at 1.92–2.11 Å
O ×1 at 0.0015 0.8015 0.6812; neighbours 1 B at 1.39 Å, 2 Mn at 1.92–2.11 Å
O ×1 at 0.9160 0.8541 0.1733; neighbours 1 B at 1.37 Å, 2 Li at 1.89–2.02 Å, 1 Mn at 2.09 Å
O ×1 at 0.6318 0.8330 0.0094; neighbours 1 B at 1.38 Å, 1 Li at 1.94 Å, 2 Mn at 2.10–2.14 Å
O ×1 at 0.0450 0.6766 0.9979; neighbours 1 B at 1.39 Å, 1 Li at 1.97 Å, 2 Mn at 2.04–2.24 Å
Volume 176.0 Å³ per formula unit, formation energy -40.95 eV per formula unit

---

### SmMo8O14
Space group Aea2 (No. 41), 92 atoms in the conventional cell
Cell: a = 9.186 Å, b = 9.921 Å, c = 11.132 Å
Sm ×4 at 0.5000 0.5000 0.4958; neighbours 12 O at 2.31–3.15 Å
Mo ×8 at 0.3741 0.3373 0.8075; neighbours 6 O at 1.94–2.07 Å, 3 Mo at 2.60–2.73 Å
Mo ×8 at 0.3761 0.5823 0.9196; neighbours 5 O at 2.04–2.17 Å, 6 Mo at 2.70–2.80 Å
Mo ×8 at 0.3806 0.3393 0.0409; neighbours 5 O at 2.03–2.11 Å, 5 Mo at 2.60–2.76 Å
Mo ×8 at 0.8795 0.4244 0.6616; neighbours 5 O at 1.94–2.11 Å, 4 Mo at 2.67–2.72 Å
O ×4 at 0.5000 0.5000 0.7712; neighbours 4 Mo at 2.03–2.17 Å, 1 Sm at 3.07 Å
O ×4 at 0.5000 0.5000 0.2882; neighbours 2 Mo at 1.94 Å, 1 Sm at 2.31 Å
O ×8 at 0.5106 0.2368 0.9244; neighbours 3 Mo at 2.03–2.07 Å, 1 Sm at 2.48 Å
O ×8 at 0.2320 0.4242 0.9256; neighbours 3 Mo at 2.04 Å, 1 Sm at 2.39 Å
O ×8 at 0.2673 0.1546 0.0440; neighbours 3 Mo at 2.04–2.11 Å, 1 Sm at 2.68 Å
O ×8 at 0.4869 0.7476 0.1675; neighbours 3 Mo at 1.97–2.07 Å, 1 Sm at 3.15 Å
O ×8 at 0.7599 0.3273 0.7984; neighbours 3 Mo at 1.94–2.11 Å
O ×8 at 0.7518 0.5825 0.1705; neighbours 3 Mo at 1.98–2.05 Å, 1 Sm at 3.11 Å
Volume 253.6 Å³ per formula unit, formation energy -48.83 eV per formula unit

---

### TbFe2Al
Space group P-3m1 (No. 164), 24 atoms in the conventional cell
Cell: a = 5.293 Å, c = 16.437 Å
Tb ×2 at 0.3333 0.6667 0.9677; neighbours 3 Fe at 3.10 Å, 9 Al at 3.14 Å, 4 Tb at 3.24–3.73 Å
Tb ×2 at 0.6667 0.3333 0.4649; neighbours 12 Fe at 3.02–3.11 Å, 4 Tb at 3.27–3.38 Å
Tb ×2 at 0.3333 0.6667 0.7410; neighbours 12 Fe at 3.06–3.27 Å, 6 Al at 3.34 Å, 2 Tb at 3.38–3.73 Å
Al ×6 at 0.8351 0.1649 0.8654; neighbours 3 Fe at 2.58–2.68 Å, 4 Al at 2.62–2.68 Å, 5 Tb at 3.14–3.34 Å
Fe ×2 at 0.3333 0.6667 0.2615; neighbours 6 Fe at 2.43–3.06 Å, 3 Al at 2.59 Å, 3 Tb at 3.06 Å
Fe ×2 at 0.0000 0.0000 0.2620; neighbours 6 Fe at 2.41–3.06 Å, 3 Al at 2.58 Å, 3 Tb at 3.06 Å
Fe ×1 at 0.0000 0.0000 0.5000; neighbours 6 Fe at 2.55 Å, 6 Tb at 3.11 Å
Fe ×1 at 0.0000 0.0000 0.0000; neighbours 6 Al at 2.68 Å, 6 Tb at 3.10 Å
Fe ×6 at 0.1661 0.8339 0.3759; neighbours 7 Fe at 2.41–2.65 Å, 5 Tb at 3.02–3.27 Å
Volume 66.5 Å³ per formula unit, formation energy -0.80 eV per formula unit

---

### Rb2ZnH12S2O14
Space group P2_1/c (No. 14), 62 atoms in the conventional cell
Cell: a = 6.201 Å, b = 12.295 Å, c = 9.097 Å, β = 105.66 °
Rb ×4 at 0.6532 0.3481 0.8692; neighbours 10 O at 2.84–3.63 Å
Zn ×2 at 0.0000 0.5000 0.5000; neighbours 6 O at 2.03–2.13 Å
H ×4 at 0.6748 0.6427 0.4726; neighbours 1 O at 0.98 Å
H ×4 at 0.6585 0.5582 0.5961; neighbours 1 O at 0.98 Å
H ×4 at 0.0735 0.4024 0.7742; neighbours 1 O at 0.98 Å
H ×4 at 0.9117 0.3727 0.2545; neighbours 1 O at 0.98 Å
H ×4 at 0.6815 0.4061 0.2852; neighbours 1 O at 0.98 Å
H ×4 at 0.9911 0.8124 0.8512; neighbours 1 O at 0.98 Å
S ×4 at 0.7281 0.8632 0.4038; neighbours 4 O at 1.47 Å
O ×4 at 0.1632 0.6146 0.6655; neighbours 2 H at 0.98 Å, 1 Zn at 2.11 Å, 1 Rb at 3.14 Å
O ×4 at 0.9752 0.1127 0.1721; neighbours 2 H at 0.98 Å, 1 Zn at 2.13 Å, 1 Rb at 3.06 Å
O ×4 at 0.6988 0.9343 0.9998; neighbours 2 H at 0.98 Å, 1 Zn at 2.03 Å, 1 Rb at 3.63 Å
O ×4 at 0.0572 0.3253 0.1201; neighbours 1 S at 1.48 Å, 1 Rb at 2.91 Å
O ×4 at 0.3920 0.4314 0.2266; neighbours 1 S at 1.48 Å, 1 Rb at 2.84 Å
O ×4 at 0.2315 0.4281 0.9557; neighbours 1 S at 1.47 Å, 3 Rb at 3.09–3.59 Å
O ×4 at 0.5859 0.7684 0.4128; neighbours 1 S at 1.48 Å, 2 Rb at 2.95–2.96 Å
Volume 333.9 Å³ per formula unit, formation energy -46.13 eV per formula unit

---

### Mn2O3F
Space group C2 (No. 5), 36 atoms in the conventional cell
Cell: a = 8.527 Å, b = 6.452 Å, c = 6.866 Å, β = 110.73 °
Mn ×4 at 0.6658 0.9989 0.1656; neighbours 4 O at 1.90–1.91 Å, 2 F at 2.09–2.11 Å
Mn ×4 at 0.3328 0.9787 0.3335; neighbours 5 O at 1.83–1.91 Å, 1 F at 1.97 Å
Mn ×2 at 0.5000 0.5193 0.5000; neighbours 4 O at 1.89–1.92 Å, 2 F at 2.05 Å
Mn ×2 at 0.5000 0.5282 0.0000; neighbours 5 O at 1.83–1.91 Å, 1 F at 1.93 Å
O ×4 at 0.8993 0.0076 0.7043; neighbours 3 Mn at 1.89–1.91 Å
O ×4 at 0.5641 0.9832 0.3719; neighbours 3 Mn at 1.89 Å
O ×4 at 0.2316 0.0081 0.0408; neighbours 3 Mn at 1.90–1.91 Å
O ×4 at 0.6760 0.6953 0.6732; neighbours 3 Mn at 1.83–1.92 Å
O ×2 at 0.5000 0.8126 0.0000; neighbours 3 Mn at 1.83–1.90 Å
F ×4 at 0.3451 0.2838 0.3446; neighbours 3 Mn at 1.97–2.11 Å
F ×2 at 0.5000 0.2286 0.0000; neighbours 3 Mn at 1.93–2.09 Å
Volume 58.9 Å³ per formula unit, formation energy -12.38 eV per formula unit